# Relaxed crystal structures (calculated, ±3 kJ/mol per atom)

### Nd2MoTe3O12
Space group Pnma (No. 62), 72 atoms in the conventional cell
Cell: a = 17.545 Å, b = 11.289 Å, c = 5.301 Å
Nd ×8 at 0.0630 0.4227 0.7537
Te ×8 at 0.8277 0.0901 0.7303
Te ×4 at 0.4520 0.2500 0.2168
Mo ×4 at 0.6802 0.2500 0.2348
O ×4 at 0.4638 0.7500 0.0079
O ×8 at 0.1734 0.3794 0.4589
O ×8 at 0.9887 0.1181 0.1037
O ×4 at 0.7280 0.7500 0.8498
O ×8 at 0.3380 0.4840 0.4645
O ×8 at 0.4256 0.4333 0.9105
O ×4 at 0.8781 0.7500 0.0152
O ×4 at 0.3552 0.2500 0.6460
Volume 262.5 Å³ per formula unit, formation energy -3811 kJ/mol

### Nd2MoTe4O14
Space group P-1 (No. 2), 42 atoms in the conventional cell
Cell: a = 6.914 Å, b = 9.876 Å, c = 10.073 Å, α = 89.75 °, β = 72.47 °, γ = 86.35 °
Nd ×2 at 0.6455 0.6878 0.9130
Nd ×2 at 0.2201 0.5377 0.7858
Te ×2 at 0.7443 0.3885 0.7163
Te ×2 at 0.0552 0.7941 0.0438
Te ×2 at 0.0695 0.8333 0.6282
Te ×2 at 0.3673 0.2685 0.4605
Mo ×2 at 0.4810 0.0373 0.7701
O ×2 at 0.8987 0.6465 0.0495
O ×2 at 0.7052 0.2909 0.0686
O ×2 at 0.6368 0.8843 0.7657
O ×2 at 0.5819 0.6085 0.6876
O ×2 at 0.0720 0.2817 0.4607
O ×2 at 0.2567 0.9973 0.7351
O ×2 at 0.4072 0.1202 0.9347
O ×2 at 0.6883 0.6107 0.3940
O ×2 at 0.2893 0.7047 0.5953
O ×2 at 0.0211 0.2303 0.1897
O ×2 at 0.6131 0.1434 0.6396
O ×2 at 0.1302 0.7694 0.2111
O ×2 at 0.8831 0.5062 0.7922
O ×2 at 0.4962 0.5825 0.1348
Volume 327.2 Å³ per formula unit, formation energy -4116 kJ/mol

### TlNdMo2O8
Space group P4/nnc (No. 126), 24 atoms in the conventional cell, origin choice 2
Cell: a = 6.244 Å, c = 9.481 Å
Nd ×2 at 0.7500 0.7500 0.7500
Tl ×2 at 0.7500 0.7500 0.2500
Mo ×4 at 0.7500 0.2500 0.5000
O ×16 at 0.1321 0.9436 0.1118
Volume 184.8 Å³ per formula unit, formation energy -2698 kJ/mol

### NdY3Mo8O30
Space group P1 (No. 1), 42 atoms in the conventional cell
Cell: a = 6.792 Å, b = 9.635 Å, c = 10.565 Å, α = 90.05 °, β = 105.69 °, γ = 90.22 °
Nd ×1 at 0.7813 0.0226 0.7215
Y ×1 at 0.2097 0.5217 0.7760
Y ×1 at 0.2135 0.9781 0.2747
Y ×1 at 0.7891 0.4759 0.2236
Mo ×1 at 0.9146 0.7417 0.9886
Mo ×1 at 0.0861 0.2450 0.5089
Mo ×1 at 0.0839 0.2578 0.0135
Mo ×1 at 0.9242 0.7528 0.4863
Mo ×1 at 0.3779 0.8992 0.8493
Mo ×1 at 0.6166 0.4085 0.6548
Mo ×1 at 0.6215 0.0975 0.1571
Mo ×1 at 0.3824 0.5985 0.3421
O ×1 at 0.0174 0.6271 0.8950
O ×1 at 0.9874 0.1280 0.6027
O ×1 at 0.9884 0.3742 0.1092
O ×1 at 0.0277 0.8709 0.3956
O ×1 at 0.3857 0.7190 0.8587
O ×1 at 0.6017 0.2283 0.6423
O ×1 at 0.6111 0.2777 0.1436
O ×1 at 0.3954 0.7790 0.3475
O ×1 at 0.1208 0.9376 0.8285
O ×1 at 0.8764 0.4437 0.6817
O ×1 at 0.8801 0.0597 0.1848
O ×1 at 0.1238 0.5616 0.3180
O ×1 at 0.7777 0.6488 0.0799
O ×1 at 0.2259 0.1548 0.4177
O ×1 at 0.2202 0.3471 0.9189
O ×1 at 0.7804 0.8410 0.5758
O ×1 at 0.4299 0.9655 0.7078
O ×1 at 0.5536 0.4746 0.7928
O ×1 at 0.5563 0.0333 0.2952
O ×1 at 0.4453 0.5262 0.2064
O ×1 at 0.7432 0.8610 0.8847
O ×1 at 0.2465 0.3695 0.6142
O ×1 at 0.2478 0.1339 0.1159
O ×1 at 0.7571 0.6321 0.3804
O ×1 at 0.1135 0.8322 0.0999
O ×1 at 0.8824 0.3306 0.3981
O ×1 at 0.8765 0.1724 0.9051
O ×1 at 0.1232 0.6659 0.5996
O ×1 at 0.5025 0.9980 0.0034
O ×1 at 0.5013 0.5073 0.5007
Volume 665.6 Å³ per formula unit, formation energy -10158 kJ/mol

---

# Relaxed crystal structure (±0.03 eV/atom)

### Nd2Zr3Mo9O36
Space group R-3c (No. 167), 300 atoms in the conventional cell
Cell: a = 9.778 Å, c = 58.182 Å
Nd ×12; neighbours 9 O at 2.42–2.50 Å
Zr ×12; neighbours 6 O at 2.06–2.10 Å
Zr ×6; neighbours 6 O at 2.08 Å
Mo ×36; neighbours 4 O at 1.73–1.80 Å
Mo ×18; neighbours 4 O at 1.72–1.81 Å
O ×36; neighbours 1 Mo at 1.73 Å, 1 Nd at 2.47 Å
O ×36; neighbours 1 Mo at 1.79 Å, 1 Zr at 2.10 Å
O ×36; neighbours 1 Mo at 1.73 Å, 1 Nd at 2.42 Å
O ×36; neighbours 1 Mo at 1.80 Å, 1 Zr at 2.08 Å
O ×36; neighbours 1 Mo at 1.72 Å, 1 Nd at 2.50 Å
O ×36; neighbours 1 Mo at 1.81 Å, 1 Zr at 2.06 Å
Volume 803.0 Å³ per formula unit, formation energy -2.502 eV/atom